# Polymorphs of SrMg6Y (calculated, ±7 meV/atom)

A) P4/mmm, 218.6 Å³ per formula unit, energy above the lowest 17 meV/atom; a = 6.792 Å, c = 4.740 Å
   Sr (0.500, 0.500, 0.500): 12 Mg at 3.40–3.47 Å, 2 Sr at 4.74 Å, 4 Y at 4.80 Å
   Y (0.000, 0.000, 0.500): 12 Mg at 3.28–3.40 Å, 2 Y at 4.74 Å, 4 Sr at 4.80 Å
   Mg (0.000, 0.500, 0.500): 8 Mg at 3.38 Å, 2 Sr at 3.40 Å, 2 Y at 3.40 Å
   Mg (0.763, 0.237, 0.000): 6 Mg at 3.22–3.38 Å, 2 Y at 3.28 Å, 2 Sr at 3.47 Å
B) Amm2, 215.2 Å³ per formula unit, energy above the lowest 0 meV/atom; a = 5.239 Å, b = 7.055 Å, c = 11.642 Å
   Sr (0.000, 0.500, 0.099): 12 Mg at 3.37–3.53 Å, 2 Y at 4.42 Å
   Y (0.500, 0.500, 0.404): 12 Mg at 3.32–3.53 Å, 2 Sr at 4.42 Å
   Mg (0.500, 0.220, 0.165): 6 Mg at 3.11–3.31 Å, 2 Sr at 3.37 Å, 2 Y at 3.41 Å
   Mg (0.500, 0.500, 0.909): 6 Mg at 3.19–3.23 Å, 2 Sr at 3.43 Å, 2 Y at 3.53 Å
   Mg (0.000, 0.269, 0.839): 7 Mg at 3.19–3.43 Å, 2 Y at 3.32 Å, 2 Sr at 3.38–3.43 Å
   Mg (0.000, 0.500, 0.580): 8 Mg at 3.20–3.43 Å, 2 Y at 3.33 Å, 2 Sr at 3.53 Å


# Crystal structures (±0.03 eV/atom)

### Y16Ti16O35
Space group P1 (No. 1), 67 atoms in the conventional cell
Cell: a = 6.961 Å, b = 7.023 Å, c = 23.133 Å, α = 89.34 °, β = 81.83 °, γ = 60.36 °
Y: neighbours 3 to 6 O at 2.08–2.53 Å
Ti: neighbours 3 to 4 O at 1.83–2.46 Å, 0 to 1 Ti at 2.82–2.87 Å
O: neighbours 2 to 4 Y at 2.08–2.53 Å, 0 to 2 Ti at 1.83–2.46 Å
Volume 970.8 Å³ per formula unit, formation energy -2.923 eV/atom

---

### Y2Ti2O7
Space group P1 (No. 1), 44 atoms in the conventional cell
Cell: a = 7.086 Å, b = 7.210 Å, c = 10.399 Å, α = 92.97 °, β = 94.59 °, γ = 91.60 °
Y ×1 at 0.0760 0.0443 0.0247
Y ×1 at 0.7321 0.2765 0.7527
Y ×1 at 0.9991 0.9830 0.4851
Y ×1 at 0.7500 0.7652 0.2276
Y ×1 at 0.2248 0.7860 0.7553
Y ×1 at 0.9217 0.4809 0.4973
Y ×1 at 0.5153 0.5225 0.9721
Y ×1 at 0.3476 0.2481 0.3015
Ti ×1 at 0.0073 0.5126 0.9950
Ti ×1 at 0.1872 0.2501 0.7351
Ti ×1 at 0.8478 0.2874 0.2159
Ti ×1 at 0.5118 0.0286 0.9837
Ti ×1 at 0.4955 0.9736 0.5271
Ti ×1 at 0.2371 0.7176 0.2721
Ti ×1 at 0.7694 0.7683 0.7504
Ti ×1 at 0.4204 0.4887 0.5688
O ×1 at 0.0598 0.7577 0.1265
O ×1 at 0.0257 0.2359 0.3549
O ×1 at 0.7928 0.0466 0.1404
O ×1 at 0.9459 0.2238 0.6186
O ×1 at 0.4316 0.3781 0.7631
O ×1 at 0.6774 0.9211 0.4169
O ×1 at 0.6832 0.5236 0.6231
O ×1 at 0.2937 0.0566 0.8774
O ×1 at 0.6512 0.9858 0.6822
O ×1 at 0.4093 0.7442 0.5923
O ×1 at 0.5544 0.8012 0.8929
O ×1 at 0.9870 0.7009 0.3612
O ×1 at 0.9467 0.8893 0.8537
O ×1 at 0.8026 0.5564 0.8683
O ×1 at 0.9524 0.7596 0.6258
O ×1 at 0.2132 0.6043 0.9254
O ×1 at 0.3150 0.5267 0.3904
O ×1 at 0.7847 0.5025 0.1094
O ×1 at 0.0950 0.3397 0.1264
O ×1 at 0.6353 0.2309 0.9493
O ×1 at 0.4708 0.2340 0.5070
O ×1 at 0.6791 0.3697 0.3209
O ×1 at 0.3769 0.0695 0.1249
O ×1 at 0.2858 0.9391 0.3697
O ×1 at 0.2439 0.0429 0.6332
O ×1 at 0.4428 0.6684 0.1731
O ×1 at 0.1787 0.4775 0.6343
O ×1 at 0.0222 0.2807 0.8746
Volume 132.1 Å³ per formula unit, formation energy -3.561 eV/atom


# Crystal structures (±3 kJ/mol per atom)

YTiO3
Space group Cm (No. 8), 60 atoms in the conventional cell
Cell: a = 6.087 Å, b = 10.529 Å, c = 11.715 Å, β = 90.05 °
Y ×4 at 0.0034 0.6673 0.7669; neighbours 7 O at 2.24–2.49 Å
Y ×4 at 0.9960 0.3318 0.2654; neighbours 7 O at 2.26–2.52 Å
Y ×2 at 0.4982 0.5000 0.2235; neighbours 7 O at 2.27–2.35 Å
Y ×2 at 0.5041 0.5000 0.7243; neighbours 7 O at 2.25–2.37 Å
Ti ×2 at 0.8768 0.5000 0.4988; neighbours 5 O at 1.91–2.25 Å
Ti ×4 at 0.6954 0.3616 0.9983; neighbours 5 O at 1.95–2.30 Å
Ti ×4 at 0.3107 0.3547 0.4988; neighbours 5 O at 1.93–2.23 Å
Ti ×2 at 0.1128 0.5000 0.0001; neighbours 5 O at 1.93–2.28 Å
O ×4 at 0.0075 0.6733 0.9797; neighbours 3 Ti at 1.95–2.30 Å, 1 Y at 2.49 Å
O ×4 at 0.9938 0.3276 0.4801; neighbours 3 Ti at 1.96–2.23 Å, 1 Y at 2.52 Å
O ×2 at 0.4842 0.5000 0.0231; neighbours 3 Ti at 1.96–2.28 Å, 1 Y at 2.35 Å
O ×2 at 0.5104 0.5000 0.5222; neighbours 3 Ti at 1.97–2.25 Å, 1 Y at 2.37 Å
O ×2 at 0.1390 0.5000 0.1643; neighbours 1 Ti at 1.93 Å, 3 Y at 2.29 Å
O ×4 at 0.3200 0.6778 0.6605; neighbours 1 Ti at 1.93 Å, 3 Y at 2.30–2.34 Å
O ×4 at 0.1776 0.1784 0.1630; neighbours 1 Ti at 1.98 Å, 3 Y at 2.28 Å
O ×2 at 0.8630 0.5000 0.6620; neighbours 1 Ti at 1.91 Å, 3 Y at 2.30 Å
O ×2 at 0.1924 0.5000 0.8364; neighbours 1 Ti at 1.98 Å, 3 Y at 2.26–2.31 Å
O ×4 at 0.3427 0.6521 0.3348; neighbours 1 Ti at 1.93 Å, 3 Y at 2.26 Å
O ×4 at 0.6572 0.6535 0.8317; neighbours 1 Ti at 1.97 Å, 3 Y at 2.24 Å
O ×2 at 0.8095 0.5000 0.3371; neighbours 1 Ti at 1.94 Å, 3 Y at 2.27–2.32 Å
Volume 62.6 Å³ per formula unit, formation energy −1720 kJ/mol

YTi2O4
Space group Imma (No. 74), 28 atoms in the conventional cell
Cell: a = 6.308 Å, b = 6.577 Å, c = 8.502 Å
Y ×4 at 0.0000 0.5000 0.5000; neighbours 6 O at 2.24–2.28 Å
Ti ×4 at 0.0000 0.2500 0.1265; neighbours 4 O at 1.92–2.00 Å
Ti ×4 at 0.7500 0.2500 0.7500; neighbours 6 O at 2.19 Å
O ×8 at 0.0000 0.0209 0.7675; neighbours 3 Ti at 2.00–2.19 Å, 1 Y at 2.28 Å
O ×8 at 0.2400 0.2500 0.4917; neighbours 2 Ti at 1.92–2.20 Å, 2 Y at 2.24 Å
Volume 88.2 Å³ per formula unit, formation energy −2061 kJ/mol


# Polymorphs of YTiO3 (±7 meV/atom)

a) Pnma, 57.2 Å³ per formula unit, relative energy 0 meV/atom
   Y: 8 O at 2.23–2.66 Å
   Ti: 6 O at 2.01–2.08 Å
   O: 2 Ti at 2.01–2.08 Å, 2 to 3 Y at 2.23–2.66 Å
b) Cm, 62.6 Å³ per formula unit, relative energy 23 meV/atom
   Y: 7 O at 2.24–2.52 Å
   Ti: 5 O at 1.91–2.30 Å
   O: 1 to 3 Ti at 1.91–2.30 Å, 1 to 3 Y at 2.24–2.52 Å
c) Pm-3m, 56.9 Å³ per formula unit, relative energy 333 meV/atom
   Y: 12 O at 2.72 Å
   Ti: 6 O at 1.92 Å
   O: 2 Ti at 1.92 Å, 4 Y at 2.72 Å


# Crystal structure (±0.7 kcal/mol per atom)

### Li11Y14Ti14S14O35
Space group P-1 (No. 2), 88 atoms in the conventional cell
Cell: a = 8.793 Å, b = 11.237 Å, c = 12.409 Å, α = 83.68 °, β = 82.02 °, γ = 76.44 °
Li ×2; neighbours 4 O at 1.93–2.07 Å
Li ×2; neighbours 4 O at 1.93–2.08 Å
Li ×2; neighbours 4 O at 1.95–2.06 Å
Li ×1; neighbours 4 O at 1.95–2.07 Å
Li ×2; neighbours 4 O at 1.94–2.05 Å
Li ×2; neighbours 4 O at 1.93–2.08 Å
Y ×2; neighbours 4 O at 2.37–2.50 Å, 5 S at 2.86–2.96 Å
Y ×2; neighbours 4 O at 2.36–2.48 Å, 5 S at 2.87–2.95 Å
Y ×2; neighbours 4 O at 2.37–2.50 Å, 5 S at 2.86–2.95 Å
Y ×2; neighbours 4 O at 2.46 Å, 5 S at 2.89–2.91 Å
Y ×2; neighbours 4 O at 2.36–2.51 Å, 5 S at 2.88–2.94 Å
Y ×2; neighbours 4 O at 2.36–2.52 Å, 5 S at 2.86–2.94 Å
Y ×2; neighbours 4 O at 2.36–2.48 Å, 5 S at 2.84–2.95 Å
Ti ×2; neighbours 5 O at 1.95–1.97 Å, 1 S at 2.49 Å
Ti ×2; neighbours 5 O at 1.96–1.97 Å, 1 S at 2.49 Å
Ti ×2; neighbours 5 O at 1.94–1.99 Å, 1 S at 2.53 Å
Ti ×2; neighbours 5 O at 1.94–1.99 Å, 1 S at 2.52 Å
Ti ×2; neighbours 5 O at 1.94–1.99 Å, 1 S at 2.53 Å
Ti ×2; neighbours 5 O at 1.89–1.98 Å, 1 S at 2.59 Å
Ti ×2; neighbours 5 O at 1.94–1.99 Å, 1 S at 2.53 Å
S ×2; neighbours 1 Ti at 2.49 Å, 5 Y at 2.88–2.94 Å
S ×2; neighbours 1 Ti at 2.49 Å, 5 Y at 2.87–2.95 Å
S ×2; neighbours 1 Ti at 2.53 Å, 5 Y at 2.86–2.96 Å
S ×2; neighbours 1 Ti at 2.52 Å, 5 Y at 2.89–2.95 Å
S ×2; neighbours 1 Ti at 2.53 Å, 5 Y at 2.86–2.94 Å
S ×2; neighbours 1 Ti at 2.53 Å, 5 Y at 2.86–2.95 Å
S ×2; neighbours 1 Ti at 2.59 Å, 5 Y at 2.84–2.93 Å
O ×2; neighbours 2 Ti at 1.96 Å, 1 Li at 2.07 Å, 2 Y at 2.44–2.50 Å
O ×2; neighbours 2 Ti at 1.96 Å, 2 Y at 2.37 Å
O ×2; neighbours 2 Ti at 1.98–1.99 Å, 1 Li at 2.08 Å, 2 Y at 2.45 Å
O ×2; neighbours 2 Ti at 1.95–1.97 Å, 1 Li at 2.06 Å, 2 Y at 2.45–2.52 Å
O ×2; neighbours 2 Ti at 1.96 Å, 1 Li at 2.07 Å, 2 Y at 2.48 Å
O ×2; neighbours 2 Ti at 1.96 Å, 1 Li at 2.06 Å, 2 Y at 2.44–2.50 Å
O ×2; neighbours 2 Ti at 1.96–1.97 Å, 1 Li at 2.06 Å, 2 Y at 2.45–2.51 Å
O ×2; neighbours 4 Li at 1.95–2.02 Å, 2 Ti at 1.97 Å
O ×2; neighbours 2 Ti at 1.97–1.98 Å, 1 Li at 2.05 Å, 2 Y at 2.46 Å
O ×2; neighbours 2 Ti at 1.98–1.99 Å, 1 Li at 2.08 Å, 2 Y at 2.44–2.47 Å
O ×2; neighbours 3 Li at 1.93–1.95 Å, 2 Ti at 1.94 Å
O ×2; neighbours 2 Ti at 1.97–1.98 Å, 1 Li at 2.05 Å, 2 Y at 2.46 Å
O ×2; neighbours 2 Ti at 1.97 Å, 2 Y at 2.36 Å
O ×2; neighbours 2 Ti at 1.97 Å, 2 Y at 2.36 Å
O ×2; neighbours 2 Ti at 1.98–1.99 Å, 1 Li at 2.08 Å, 2 Y at 2.44–2.46 Å
O ×2; neighbours 2 Ti at 1.98–1.99 Å, 1 Li at 2.08 Å, 2 Y at 2.44 Å
O ×2; neighbours 3 Li at 1.93 Å, 2 Ti at 1.94 Å
O ×1; neighbours 2 Ti at 1.89 Å, 2 Li at 1.94 Å
Volume 1176.4 Å³ per formula unit, formation energy -5912 kcal/mol


# Polymorphs of Na3YTiSiP2O12 (±3 kcal/mol)

A) Cc, 254.6 Å³ per formula unit, energy above the lowest 7.8 kcal/mol; a = 15.357 Å, b = 9.014 Å, c = 8.918 Å, β = 124.4 °
   Na: 6 to 7 O at 2.25–2.87 Å
   Y: 6 O at 2.04–2.29 Å
   Ti: 6 O at 1.89–2.19 Å
   Si: 4 O at 1.58–1.69 Å
   P: 4 O at 1.50–1.58 Å
   O: 0 to 1 Si at 1.58–1.69 Å, 0 to 1 Y at 2.04–2.29 Å, 0 to 3 Na at 2.25–2.87 Å, 0 to 1 P at 1.50–1.58 Å, 0 to 1 Ti at 1.89–2.19 Å
B) Cc, 253.4 Å³ per formula unit, energy above the lowest 0.0 kcal/mol; a = 15.524 Å, b = 8.871 Å, c = 22.090 Å, β = 91.6 °
   Na: 5 to 8 O at 2.20–3.04 Å
   Y: 6 to 7 O at 2.12–3.02 Å
   Ti: 5 to 6 O at 1.80–2.59 Å
   Si: 4 O at 1.58–1.71 Å
   P: 4 O at 1.49–1.59 Å
   O: 0 to 1 P at 1.49–1.59 Å, 0 to 2 Y at 2.12–3.02 Å, 0 to 3 Na at 2.20–3.04 Å, 0 to 1 Si at 1.58–1.71 Å, 0 to 1 Ti at 1.80–2.59 Å


# Polymorphs of YTi2O4 (±5 kJ/mol)

1) I-4, 82.0 Å³ per formula unit, energy above the lowest 0.0 kJ/mol; a = 5.765 Å, c = 9.864 Å
   Y (0.500, 0.000, 0.250): 8 O at 2.30–2.48 Å
   Y (0.500, 0.500, 0.500): 8 O at 2.37 Å
   Ti (0.277, 0.009, 0.629): 4 O at 1.92–2.05 Å, 1 Ti at 2.57 Å
   O (0.658, 0.685, 0.695): 2 Ti at 1.92–2.05 Å, 2 Y at 2.30–2.38 Å
   O (0.840, 0.286, 0.553): 2 Ti at 1.98–2.00 Å, 2 Y at 2.37–2.48 Å
2) Imma, 84.0 Å³ per formula unit, energy above the lowest 48.9 kJ/mol; a = 6.150 Å, b = 6.405 Å, c = 8.535 Å
   Y (0.000, 0.500, 0.000): 6 O at 2.25–2.29 Å
   Ti (0.750, 0.750, 0.250): 6 O at 2.06–2.12 Å
   Ti (0.500, 0.500, 0.000): 6 O at 2.04–2.16 Å
   O (0.500, 0.036, 0.763): 3 Ti at 2.04–2.06 Å, 1 Y at 2.25 Å
   O (0.265, 0.250, 0.998): 3 Ti at 2.12–2.16 Å, 2 Y at 2.29 Å
3) Imma, 88.2 Å³ per formula unit, energy above the lowest 101.5 kJ/mol; a = 6.308 Å, b = 6.577 Å, c = 8.502 Å
   Y (0.000, 0.500, 0.500): 6 O at 2.24–2.28 Å
   Ti (0.000, 0.250, 0.127): 4 O at 1.92–2.00 Å
   Ti (0.750, 0.250, 0.750): 6 O at 2.19 Å
   O (0.000, 0.021, 0.768): 3 Ti at 2.00–2.19 Å, 1 Y at 2.28 Å
   O (0.240, 0.250, 0.492): 2 Ti at 1.92–2.20 Å, 2 Y at 2.24 Å


# Polymorphs of Mg14YTi (±10 kJ/mol)

1) P-6m2, 367.7 Å³ per formula unit, relative energy 4.9 kJ/mol
   Y: 12 Mg at 3.21–3.23 Å
   Mg: 10 to 12 Mg at 3.09–3.34 Å, 0 to 2 Y at 3.21–3.23 Å, 0 to 2 Ti at 3.06–3.23 Å
   Ti: 12 Mg at 3.06–3.23 Å
2) Amm2, 368.5 Å³ per formula unit, relative energy 0.0 kJ/mol
   Y: 2 Ti at 3.18 Å, 10 Mg at 3.20–3.25 Å
   Mg: 8 to 12 Mg at 3.12–3.32 Å, 0 to 2 Ti at 3.08–3.37 Å, 0 to 2 Y at 3.20–3.25 Å
   Ti: 10 Mg at 3.08–3.37 Å, 2 Y at 3.18 Å